## Median bond lengths in relaxed crystals (calculated, from a machine-learned potential)

bond,neighbours,"average length, median (Å)","average length, middle 80% (Å)",crystals,example
As(III)–Br,6,2.61,2.60–2.62,17,Rb2NaAsBr6

* * *

## Mixtures of solids and their lowest-energy products at 0 K

AsBr3 + GdBr3: no products of lower energy found

Li2S + 5 TiS2 = TiS3 + 2 LiTi2S4
Formation energies (kcal/mol): Li2S -106.9; TiS2 -97.9; TiS3 -102.4; LiTi2S4 -250.5.
ΔE = 1×(-102.4) + 2×(-250.5) − 1×(-106.9) − 5×(-97.9) ≈ -7 ± 9 kcal/mol

CaCl2 + PdCl2: no products of lower energy found

AuBr3 + 3 Rb = Au + 3 RbBr
Formation energies (kcal/mol): AuBr3 -9.4; Rb 0.0; Au 0.0; RbBr -92.9.
ΔE = 1×(0.0) + 3×(-92.9) − 1×(-9.4) − 3×(0.0) ≈ -269 ± 3 kcal/mol

RhCl3 + UCl6: no products of lower energy found

EuBr2 + FeBr3 = EuBr3 + FeBr2
Formation energies (kcal/mol): EuBr2 -167; FeBr3 -60; EuBr3 -175; FeBr2 -56.
ΔE = 1×(-175) + 1×(-56) − 1×(-167) − 1×(-60) = -4 ± 1.2 kcal/mol

* * *

## Median bond lengths in relaxed crystals

bond,neighbours,"average length, median (Å)","average length, middle 80% (Å)",crystals,example
As–Br,6,2.61,2.60–2.64,28,Na2AgAsBr6

* * *

## Mixtures of solids and their lowest-energy products at 0 K

AsBr3 + TcBr4: no products of lower energy found

14 Ga2Te3 + Os → 4 Ga7Te10 + OsTe2
Formation energies (kJ/mol): Ga2Te3 −197.24; Os 0.00; Ga7Te10 −680.46; OsTe2 −49.50.
ΔE = 4×(−680.46) + 1×(−49.50) − 14×(−197.24) − 1×(0.00) ≈ −10 ± 150 kJ/mol

Pr2S3 + 3 Sr → 2 Pr + 3 SrS
Formation energies (kJ/mol): Pr2S3 −1170.7; Sr 0.0; Pr 0.0; SrS −479.6.
ΔE = 2×(0.0) + 3×(−479.6) − 1×(−1170.7) − 3×(0.0) ≈ −268 ± 30 kJ/mol

Nd2S3 + Pm2S3: no products of lower energy found

* * *

AsBr3 + 3 K -> As + 3 KBr   -10.10 ± 0.14 eV
3 SbF5 + 5 Lu -> 3 Sb + 5 LuF3   -45.34 ± 0.5 eV
TlBr + Ru: no products of lower energy found
SmI3 + NiI2: no products of lower energy found
NbBr5 + HfBr4: no products of lower energy found
Tm2Te3 + ZnTe: no products of lower energy found
Yb2O3 + PtO2: no products of lower energy found
MgSe + HgSe: no products of lower energy found
FeBr2 + Ru: no products of lower energy found
Rh2Se3 + Pm2Se3: no products of lower energy found

* * *

## K2JAsBr6 in Fm-3m (No. 225): J = Na, Rb and Cs (±0.03 eV per atom)

compound: K2NaAsBr6, K2RbAsBr6, K2CsAsBr6
a (Å): 10.800, 11.454, 11.752
volume per formula unit (Å³): 315.0, 375.7, 405.8
J–Br distance (Å): 2.80, 3.12, 3.27
formation energy (eV per formula unit): −12.77, −12.52, −12.31

* * *

## Mixtures of solids and their lowest-energy products at 0 K

BBr3 + HfBr4: no products of lower energy found
RbI + Hg: no products of lower energy found
B2S3 + Eu2S3 -> EuS2 + EuB2S4   -0.22 ± 0.2 eV

* * *

BBr3 + KBr: no products of lower energy found

FeCl2 + Ag: no products of lower energy found